# Crystal structure (calculated, from a machine-learned potential, ±0.03 eV/atom)

Na3In2Zr2P5SO24
Space group P1 (No. 1), 111 atoms in the conventional cell
Cell: a = 8.833 Å, b = 8.848 Å, c = 22.348 Å, α = 89.87 °, β = 89.88 °, γ = 60.11 °
Na: neighbours 6 to 8 O at 2.33–3.00 Å
Zr: neighbours 6 O at 1.98–2.20 Å
In: neighbours 6 O at 2.04–2.20 Å
P: neighbours 4 O at 1.50–1.55 Å
S: neighbours 4 O at 1.45–1.48 Å
O: neighbours 0 to 1 S at 1.45–1.48 Å, 0 to 1 Zr at 1.98–2.20 Å, 0 to 1 P at 1.50–1.55 Å, 0 to 2 Na at 2.33–3.00 Å, 0 to 1 In at 2.04–2.20 Å
Volume 504.7 Å³ per formula unit, formation energy -2.620 eV/atom